# Relaxed crystal structures (computed, from a machine-learned potential, ±5 kJ/mol per atom)

### NCl2O11
Space group C2/c (No. 15), 56 atoms in the conventional cell
Cell: a = 9.601 Å, b = 5.534 Å, c = 14.443 Å, β = 108.30 °
N ×4 at 0.7500 0.2500 0.0000; neighbours 2 O at 1.11 Å
Cl ×8 at 0.1119 0.6207 0.6556; neighbours 4 O at 1.42–1.50 Å
O ×8 at 0.1700 0.6481 0.7581; neighbours 1 Cl at 1.42 Å
O ×8 at 0.2264 0.5993 0.6118; neighbours 1 Cl at 1.44 Å
O ×8 at 0.5237 0.8930 0.6329; neighbours 1 Cl at 1.50 Å
O ×8 at 0.5164 0.3164 0.6115; neighbours 1 Cl at 1.43 Å
O ×8 at 0.2740 0.6086 0.9522; neighbours 1 N at 1.11 Å
O ×4 at 0.5000 0.6911 0.7500
Volume 182.1 Å³ per formula unit, formation energy 447 kJ/mol

---

### Rb2VF6
Space group I4/mmm (No. 139), 18 atoms in the conventional cell
Cell: a = 6.115 Å, c = 8.053 Å
Rb ×4 at 0.5000 0.0000 0.7500; neighbours 12 F at 2.97–3.07 Å
V ×2 at 0.5000 0.5000 0.5000; neighbours 6 F at 1.79–1.86 Å
F ×8 at 0.2150 0.7850 0.0000; neighbours 1 V at 1.86 Å, 4 Rb at 2.97 Å
F ×4 at 0.0000 0.0000 0.2226; neighbours 1 V at 1.79 Å, 4 Rb at 3.07 Å
Volume 150.6 Å³ per formula unit, formation energy −2693 kJ/mol

---

### LiVF6
Space group P-3c1 (No. 165), 48 atoms in the conventional cell
Cell: a = 8.421 Å, c = 9.084 Å
Li ×6 at 0.6487 0.0000 0.2500; neighbours 6 F at 1.95–2.04 Å
V ×2 at 0.0000 0.0000 0.2500; neighbours 6 F at 1.77 Å
V ×4 at 0.3333 0.6667 0.0011; neighbours 6 F at 1.77 Å
F ×12 at 0.1109 0.1998 0.1398; neighbours 1 V at 1.77 Å, 1 Li at 2.04 Å
F ×12 at 0.4205 0.5560 0.1152; neighbours 1 V at 1.78 Å, 1 Li at 1.95 Å
F ×12 at 0.2194 0.4694 0.8891; neighbours 1 V at 1.77 Å, 1 Li at 2.04 Å
Volume 93.0 Å³ per formula unit, formation energy −2142 kJ/mol

---

### CsGeSbO5
Space group I4_122 (No. 98), 256 atoms in the conventional cell
Cell: a = 10.200 Å, c = 39.925 Å
Cs ×8 at 0.2704 0.7704 0.2500; neighbours 12 O at 2.96–3.83 Å
Cs ×8 at 0.5000 0.0000 0.1780; neighbours 11 O at 2.90–3.56 Å
Cs ×8 at 0.0000 0.5000 0.3171; neighbours 13 O at 2.88–3.92 Å
Cs ×8 at 0.7500 0.7540 0.3750; neighbours 14 O at 2.99–3.68 Å
Ge ×16 at 0.8721 0.8596 0.2891; neighbours 4 O at 1.72–1.76 Å
Ge ×16 at 0.3592 0.3709 0.2929; neighbours 4 O at 1.73–1.76 Å
Sb ×16 at 0.1361 0.8821 0.3406; neighbours 6 O at 1.93–2.01 Å
Sb ×16 at 0.6174 0.3639 0.3454; neighbours 6 O at 1.93–2.02 Å
O ×16 at 0.0533 0.7472 0.3681; neighbours 2 Sb at 1.95 Å, 3 Cs at 3.11–3.56 Å
O ×8 at 0.5467 0.2500 0.1250; neighbours 2 Sb at 1.94 Å, 3 Cs at 2.99–3.35 Å
O ×8 at 0.0583 0.7500 0.1250; neighbours 2 Sb at 1.96 Å, 3 Cs at 3.19–3.49 Å
O ×16 at 0.5300 0.7117 0.3178; neighbours 1 Ge at 1.73 Å, 1 Sb at 2.02 Å, 3 Cs at 2.96–3.83 Å
O ×16 at 0.2123 0.0248 0.3121; neighbours 1 Ge at 1.72 Å, 1 Sb at 2.01 Å, 3 Cs at 2.97–3.64 Å
O ×16 at 0.0332 0.8267 0.3001; neighbours 1 Ge at 1.73 Å, 1 Sb at 2.01 Å, 2 Cs at 3.19–3.42 Å
O ×16 at 0.3266 0.5300 0.3053; neighbours 1 Ge at 1.73 Å, 1 Sb at 2.01 Å, 2 Cs at 3.35–3.38 Å
O ×16 at 0.8592 0.9169 0.2481; neighbours 2 Ge at 1.74 Å, 1 Cs at 3.45 Å
O ×16 at 0.7950 0.7065 0.2943; neighbours 2 Ge at 1.76 Å, 2 Cs at 3.10–3.29 Å
O ×8 at 0.5000 0.5000 0.3608; neighbours 2 Sb at 1.93 Å, 3 Cs at 2.88–3.68 Å
O ×8 at 0.0000 0.0000 0.3554; neighbours 2 Sb at 1.93 Å, 3 Cs at 2.90–3.66 Å
O ×16 at 0.2741 0.7687 0.3241; neighbours 2 Sb at 1.94 Å, 3 Cs at 2.96–3.92 Å
Volume 129.8 Å³ per formula unit, formation energy −1509 kJ/mol

---

### Mg6FeCd
Space group Amm2 (No. 38), 16 atoms in the conventional cell
Cell: a = 4.915 Å, b = 6.177 Å, c = 10.638 Å
Mg ×4 at 0.0000 0.2525 0.0855; neighbours 2 Cd at 3.03 Å, 8 Mg at 3.03–3.12 Å, 2 Fe at 3.06–3.09 Å
Mg ×2 at 0.0000 0.5000 0.8344; neighbours 10 Mg at 3.04–3.08 Å, 2 Fe at 3.09 Å
Mg ×4 at 0.5000 0.2396 0.9101; neighbours 2 Cd at 2.95–3.20 Å, 8 Mg at 2.96–3.22 Å, 2 Fe at 2.97 Å
Mg ×2 at 0.5000 0.5000 0.6658; neighbours 10 Mg at 3.03–3.10 Å, 2 Cd at 3.09 Å
Cd ×2 at 0.5000 0.5000 0.1702; neighbours 10 Mg at 2.95–3.20 Å, 2 Fe at 3.04 Å
Fe ×2 at 0.0000 0.5000 0.3382; neighbours 10 Mg at 2.97–3.09 Å, 2 Cd at 3.04 Å
Volume 161.5 Å³ per formula unit, formation energy 90 kJ/mol

---

### MgCrV3O10
Space group Pmm2 (No. 25), 15 atoms in the conventional cell
Cell: a = 6.348 Å, b = 6.473 Å, c = 5.346 Å
Mg ×1 at 0.0000 0.5000 0.9848; neighbours 4 O at 1.99 Å
V ×1 at 0.0000 0.0000 0.6220; neighbours 5 O at 1.59–1.97 Å
V ×1 at 0.5000 0.5000 0.3857; neighbours 5 O at 1.60–1.98 Å
V ×1 at 0.5000 0.0000 0.5119; neighbours 4 O at 1.67–1.77 Å
Cr ×1 at 0.0000 0.5000 0.4844; neighbours 4 O at 1.76–1.78 Å
O ×2 at 0.7941 0.5000 0.2644; neighbours 1 Cr at 1.76 Å, 1 V at 1.98 Å, 1 Mg at 1.99 Å
O ×1 at 0.0000 0.0000 0.3255; neighbours 1 V at 1.59 Å
O ×2 at 0.0000 0.2959 0.7062; neighbours 1 Cr at 1.78 Å, 1 V at 1.97 Å, 1 Mg at 1.99 Å
O ×2 at 0.2769 0.0000 0.7092; neighbours 2 V at 1.77–1.82 Å
O ×2 at 0.5000 0.7958 0.3208; neighbours 2 V at 1.67–1.95 Å
O ×1 at 0.5000 0.5000 0.6846; neighbours 1 V at 1.60 Å
Volume 219.7 Å³ per formula unit, formation energy −3262 kJ/mol